# Relaxed crystal structures (computed, from a machine-learned potential, ±0.07 eV/atom)

### H5ClO6
Space group Pmn2_1 (No. 31), 48 atoms in the conventional cell
Cell: a = 10.558 Å, b = 5.747 Å, c = 7.295 Å
H ×4; neighbours 1 O at 0.99 Å
H ×4; neighbours 1 O at 1.08 Å
H ×4; neighbours 1 O at 0.98 Å
H ×4; neighbours 1 O at 0.97 Å
H ×4; neighbours 1 O at 0.97 Å
Cl ×2; neighbours 4 O at 1.43–1.47 Å
Cl ×2; neighbours 4 O at 1.43–1.45 Å
O ×2; neighbours 1 Cl at 1.47 Å
O ×2; neighbours 1 Cl at 1.45 Å
O ×2; neighbours 1 Cl at 1.43 Å
O ×2; neighbours 1 Cl at 1.43 Å
O ×4; neighbours 1 Cl at 1.43 Å
O ×4; neighbours 1 Cl at 1.44 Å
O ×4; neighbours 3 H at 0.98–1.08 Å
O ×4; neighbours 2 H at 0.97 Å
Volume 110.7 Å³ per formula unit, formation energy -0.678 eV/atom

---

### UH10P3ClO8
Space group Pbcm (No. 57), 92 atoms in the conventional cell
Cell: a = 7.502 Å, b = 10.157 Å, c = 14.396 Å
U ×4; neighbours 8 O at 2.27–2.50 Å
P ×4; neighbours 2 H at 1.39 Å, 2 O at 1.51 Å
P ×8; neighbours 2 H at 1.40 Å, 2 O at 1.51 Å
H ×8; neighbours 1 P at 1.39 Å
H ×8; neighbours 1 P at 1.40 Å
H ×8; neighbours 1 P at 1.40 Å
H ×8; neighbours 1 O at 0.97 Å
H ×8; neighbours 1 O at 0.98 Å
Cl ×4
O ×4; neighbours 1 P at 1.51 Å, 1 U at 2.29 Å
O ×4; neighbours 1 P at 1.51 Å, 1 U at 2.27 Å
O ×8; neighbours 1 P at 1.51 Å, 1 U at 2.31 Å
O ×8; neighbours 1 P at 1.51 Å, 1 U at 2.31 Å
O ×8; neighbours 2 H at 0.97 Å, 1 U at 2.50 Å
Volume 274.2 Å³ per formula unit, formation energy -1.469 eV/atom

---

### Pb3HClO3
Space group Pmc2_1 (No. 26), 32 atoms in the conventional cell
Cell: a = 5.764 Å, b = 6.833 Å, c = 14.981 Å
H ×2; neighbours 1 O at 0.97 Å
H ×2; neighbours 1 O at 0.97 Å
Pb ×2; neighbours 3 O at 2.18–2.39 Å, 1 Cl at 3.29 Å
Pb ×2; neighbours 4 O at 2.38 Å, 2 Cl at 3.32 Å
Pb ×2; neighbours 3 O at 2.25–2.34 Å, 3 Cl at 3.41–3.51 Å
Pb ×2; neighbours 6 O at 2.36–3.04 Å, 1 Cl at 3.36 Å
Pb ×2; neighbours 3 O at 2.21–2.34 Å, 1 Cl at 3.32 Å
Pb ×2; neighbours 3 O at 2.25–2.32 Å, 3 Cl at 3.27 Å
Cl ×2; neighbours 7 Pb at 3.27–3.41 Å
Cl ×2; neighbours 4 Pb at 3.28–3.51 Å
O ×4; neighbours 4 Pb at 2.21–2.38 Å
O ×4; neighbours 4 Pb at 2.18–2.38 Å
O ×2; neighbours 1 H at 0.97 Å, 4 Pb at 2.34–3.04 Å
O ×2; neighbours 1 H at 0.97 Å, 2 Pb at 2.32 Å
Volume 147.5 Å³ per formula unit, formation energy -1.183 eV/atom

---

### PbHClO
Space group C2/m (No. 12), 16 atoms in the conventional cell
Cell: a = 10.749 Å, b = 3.979 Å, c = 7.145 Å, β = 117.08 °
H ×4; neighbours 1 O at 0.97 Å
Pb ×4; neighbours 3 O at 2.38–2.41 Å, 5 Cl at 2.97–3.40 Å
Cl ×4; neighbours 5 Pb at 2.97–3.40 Å
O ×4; neighbours 1 H at 0.97 Å, 3 Pb at 2.38–2.41 Å
Volume 68.0 Å³ per formula unit, formation energy -1.206 eV/atom